## Crystal structures of SrCaI4 (computed, ±0.9 kcal/mol)

1) C2/c, 242.4 Å³ per formula unit, relative energy 4.4 kcal/mol; a = 9.932 Å, b = 16.081 Å, c = 7.740 Å, β = 128.3 °
   Sr: 8 I at 3.27–3.63 Å
   Ca: 6 I at 3.04–3.19 Å
   I: 1 to 2 Ca at 3.04–3.19 Å, 2 Sr at 3.27–3.63 Å
2) Pbcn, 257.5 Å³ per formula unit, relative energy 2.4 kcal/mol; a = 7.159 Å, b = 18.390 Å, c = 7.823 Å
   Sr: 6 I at 3.25 Å
   Ca: 6 I at 3.10–3.12 Å
   I: 1 to 2 Ca at 3.10–3.12 Å, 1 to 2 Sr at 3.25 Å
3) Pbcn, 254.5 Å³ per formula unit, relative energy 4.5 kcal/mol; a = 7.014 Å, b = 18.509 Å, c = 7.839 Å
   Sr: 6 I at 3.23–3.25 Å
   Ca: 6 I at 3.12–3.16 Å
   I: 1 to 2 Ca at 3.12–3.16 Å, 1 to 2 Sr at 3.23–3.25 Å
4) P2/m, 253.9 Å³ per formula unit, relative energy 0.0 kcal/mol; a = 6.927 Å, b = 4.590 Å, c = 7.986 Å, β = 90.2 °
   Sr: 6 I at 3.25 Å
   Ca: 6 I at 3.13 Å
   I: 1 to 2 Ca at 3.13 Å, 1 to 2 Sr at 3.25 Å
5) P2_1/c, 237.2 Å³ per formula unit, relative energy 7.3 kcal/mol; a = 9.825 Å, b = 10.568 Å, c = 11.016 Å, β = 123.9 °
   Sr: 8 I at 3.32–3.66 Å
   Ca: 6 I at 3.03–3.24 Å
   I: 1 to 2 Ca at 3.03–3.24 Å, 1 to 3 Sr at 3.32–3.66 Å
6) Cmmm, 266.1 Å³ per formula unit, relative energy 4.4 kcal/mol; a = 10.570 Å, b = 10.584 Å, c = 4.757 Å
   Sr: 6 I at 3.23–3.25 Å
   Ca: 6 I at 3.11–3.13 Å
   I: 1 to 2 Ca at 3.11–3.13 Å, 1 to 2 Sr at 3.23–3.25 Å
7) C2/c, 226.5 Å³ per formula unit, relative energy 8.3 kcal/mol; a = 10.103 Å, b = 14.595 Å, c = 7.558 Å, β = 125.6 °
   Sr: 8 I at 3.34–3.46 Å
   Ca: 8 I at 3.22–3.38 Å
   I: 2 Ca at 3.22–3.38 Å, 2 Sr at 3.34–3.46 Å
8) C2/m, 300.5 Å³ per formula unit, relative energy 16.0 kcal/mol; a = 15.130 Å, b = 13.664 Å, c = 12.858 Å, β = 115.3 °
   Sr: 6 I at 3.10–3.39 Å
   Ca: 6 I at 2.96–3.24 Å
   I: 1 to 3 Ca at 2.96–3.24 Å, 1 to 3 Sr at 3.10–3.39 Å

* * *

## Crystal structures of SrCaLaSbO6 (±7 meV/atom)

a) P-1, 143.9 Å³ per formula unit, energy above the lowest 0 meV/atom; a = 5.772 Å, b = 5.991 Å, c = 8.319 Å, α = 90.1 °, β = 90.4 °, γ = 90.1 °
   Sr: 8 O at 2.48–3.03 Å
   Ca: 8 O at 2.35–3.07 Å
   La: 6 O at 2.33–2.41 Å
   Sb: 6 O at 1.97–2.01 Å
   O: 1 Sb at 1.97–2.01 Å, 1 La at 2.33–2.41 Å, 1 to 2 Ca at 2.35–3.07 Å, 1 to 2 Sr at 2.48–3.03 Å
b) F-43m, 153.5 Å³ per formula unit, energy above the lowest 184 meV/atom; a = 8.499 Å
   Sr: 12 O at 3.01 Å
   Ca: 12 O at 3.01 Å
   La: 6 O at 2.29 Å
   Sb: 6 O at 1.96 Å
   O: 1 Sb at 1.96 Å, 1 La at 2.29 Å, 2 Sr at 3.01 Å, 2 Ca at 3.01 Å
c) Cccm, 147.0 Å³ per formula unit, energy above the lowest 79 meV/atom; a = 8.268 Å, b = 8.333 Å, c = 8.535 Å
   Sr: 8 O at 2.59–2.94 Å
   Ca: 8 O at 2.57–2.94 Å
   La: 6 O at 2.30–2.38 Å
   Sb: 6 O at 1.97–1.99 Å
   O: 1 Sb at 1.97–1.99 Å, 1 La at 2.30–2.38 Å, 0 to 2 Ca at 2.57–2.94 Å, 0 to 2 Sr at 2.59–2.94 Å
d) P1, 145.1 Å³ per formula unit, energy above the lowest 16 meV/atom; a = 8.318 Å, b = 8.339 Å, c = 8.370 Å, α = 89.2 °, β = 89.8 °, γ = 89.2 °
   Sr: 8 to 10 O at 2.41–3.33 Å
   Ca: 6 to 8 O at 2.30–3.13 Å
   La: 6 O at 2.31–2.43 Å
   Sb: 6 O at 1.96–2.01 Å
   O: 1 Sb at 1.96–2.01 Å, 1 La at 2.31–2.43 Å, 1 to 3 Sr at 2.41–3.33 Å, 0 to 2 Ca at 2.30–3.13 Å

* * *

## Crystal structures of SrCaMg6 (±5 kJ/mol)

1) Amm2, 226.4 Å³ per formula unit, energy above the lowest 0.0 kJ/mol
   Sr: 12 Mg at 3.44–3.68 Å, 2 Ca at 4.30 Å
   Ca: 12 Mg at 3.43–3.68 Å, 2 Sr at 4.30 Å
   Mg: 6 Mg at 3.10–3.33 Å, 2 Ca at 3.45–3.48 Å, 2 Sr at 3.45 Å
   Mg: 6 Mg at 3.19–3.30 Å, 2 Sr at 3.47 Å, 2 Ca at 3.68 Å
   Mg: 6 Mg at 3.11–3.34 Å, 2 Sr at 3.44–3.50 Å, 2 Ca at 3.45 Å
   Mg: 6 Mg at 3.20–3.34 Å, 2 Ca at 3.43 Å, 2 Sr at 3.68 Å
2) P4/mmm, 227.4 Å³ per formula unit, energy above the lowest 21.6 kJ/mol
   Sr: 12 Mg at 3.43–3.47 Å, 2 Sr at 4.83 Å
   Ca: 12 Mg at 3.38–3.43 Å
   Mg: 8 Mg at 3.42 Å, 2 Sr at 3.43 Å, 2 Ca at 3.43 Å
   Mg: 8 Mg at 3.34–3.52 Å, 2 Ca at 3.38 Å, 2 Sr at 3.47 Å